## Crystal structures (calculated, machine-learned potential, ±0.03 eV/atom)

### Li2Mn2Si4O11
Space group P-1 (No. 2), 38 atoms in the conventional cell
Cell: a = 7.098 Å, b = 7.708 Å, c = 9.798 Å, α = 96.78 °, β = 102.74 °, γ = 116.64 °
Li ×2; neighbours 4 O at 1.79–2.00 Å
Li ×2; neighbours 3 O at 1.86–1.95 Å
Mn ×2; neighbours 6 O at 2.10–2.44 Å
Mn ×2; neighbours 5 O at 2.06–2.34 Å
Si ×2; neighbours 4 O at 1.60–1.64 Å
Si ×2; neighbours 4 O at 1.61–1.64 Å
Si ×2; neighbours 4 O at 1.60–1.65 Å
Si ×2; neighbours 4 O at 1.58–1.66 Å
O ×2; neighbours 1 Si at 1.60 Å, 2 Mn at 2.06–2.15 Å
O ×2; neighbours 2 Si at 1.62 Å
O ×2; neighbours 1 Si at 1.63 Å, 2 Mn at 2.07–2.11 Å
O ×2; neighbours 2 Si at 1.62–1.64 Å
O ×2; neighbours 2 Si at 1.61 Å
O ×2; neighbours 2 Si at 1.65 Å, 1 Mn at 2.34 Å
O ×2; neighbours 1 Si at 1.58 Å, 1 Li at 1.86 Å, 1 Mn at 2.10 Å
O ×2; neighbours 1 Si at 1.60 Å, 2 Li at 1.89–1.92 Å, 1 Mn at 2.27 Å
O ×2; neighbours 1 Si at 1.59 Å, 1 Li at 1.79 Å, 2 Mn at 2.15–2.38 Å
O ×2; neighbours 2 Si at 1.64–1.66 Å, 1 Mn at 2.44 Å
O ×2; neighbours 1 Si at 1.62 Å, 3 Li at 1.95–2.00 Å, 1 Mn at 2.33 Å
Volume 226.3 Å³ per formula unit, formation energy -2.815 eV/atom

### Li2Mn5Si4O14
Space group P1 (No. 1), 25 atoms in the conventional cell
Cell: a = 5.462 Å, b = 7.416 Å, c = 7.850 Å, α = 112.75 °, β = 94.24 °, γ = 103.47 °
Li ×1; neighbours 5 O at 1.93–2.31 Å
Li ×1; neighbours 5 O at 1.91–2.47 Å
Mn ×1; neighbours 5 O at 2.05–2.36 Å
Mn ×1; neighbours 5 O at 2.01–2.34 Å
Mn ×1; neighbours 5 O at 2.10–2.14 Å
Mn ×1; neighbours 5 O at 2.09–2.18 Å
Mn ×1; neighbours 5 O at 2.04–2.34 Å
Si ×1; neighbours 4 O at 1.62 Å
Si ×1; neighbours 4 O at 1.61–1.67 Å
Si ×1; neighbours 4 O at 1.61–1.67 Å
Si ×1; neighbours 4 O at 1.61–1.64 Å
O ×1; neighbours 1 Si at 1.61 Å, 2 Li at 1.91–2.31 Å, 1 Mn at 2.01 Å
O ×1; neighbours 1 Si at 1.62 Å, 3 Mn at 2.16–2.36 Å
O ×1; neighbours 2 Si at 1.64–1.67 Å, 1 Li at 2.24 Å
O ×1; neighbours 1 Si at 1.62 Å, 1 Li at 2.10 Å, 2 Mn at 2.11–2.14 Å
O ×1; neighbours 1 Si at 1.63 Å, 2 Mn at 2.05–2.14 Å, 1 Li at 2.13 Å
O ×1; neighbours 1 Si at 1.61 Å, 2 Mn at 2.09–2.13 Å
O ×1; neighbours 1 Si at 1.63 Å, 3 Mn at 2.15–2.34 Å
O ×1; neighbours 1 Si at 1.64 Å, 3 Mn at 2.14–2.34 Å
O ×1; neighbours 1 Si at 1.61 Å, 2 Mn at 2.10–2.18 Å
O ×1; neighbours 1 Si at 1.63 Å, 1 Li at 2.06 Å, 2 Mn at 2.07–2.14 Å
O ×1; neighbours 1 Si at 1.63 Å, 1 Li at 2.00 Å, 2 Mn at 2.11–2.13 Å
O ×1; neighbours 2 Si at 1.64–1.67 Å, 1 Li at 2.47 Å
O ×1; neighbours 1 Si at 1.61 Å, 2 Mn at 2.05–2.09 Å
O ×1; neighbours 1 Si at 1.61 Å, 2 Li at 1.93–2.20 Å, 1 Mn at 2.04 Å
Volume 280.4 Å³ per formula unit, formation energy -2.677 eV/atom


### Li2MnSiO4
Space group P2_1/c (No. 14), 32 atoms in the conventional cell
Cell: a = 6.342 Å, b = 4.965 Å, c = 10.874 Å, β = 91.54 °
Li ×4 at 0.4967 0.8087 0.0852; neighbours 4 O at 1.94–1.99 Å
Li ×4 at 0.7202 0.3062 0.1731; neighbours 4 O at 1.93–2.23 Å
Mn ×4 at 0.0128 0.2920 0.4057; neighbours 4 O at 2.00–2.13 Å
Si ×4 at 0.7374 0.8117 0.3365; neighbours 4 O at 1.60–1.68 Å
O ×4 at 0.5394 0.7014 0.4097; neighbours 1 Si at 1.60 Å, 3 Li at 1.93–1.96 Å
O ×4 at 0.7432 0.1406 0.3351; neighbours 1 Si at 1.63 Å, 2 Li at 1.95 Å, 1 Mn at 2.00 Å
O ×4 at 0.7379 0.6989 0.1951; neighbours 1 Si at 1.64 Å, 2 Li at 1.97–1.99 Å, 1 Mn at 2.00 Å
O ×4 at 0.9658 0.7160 0.4041; neighbours 1 Si at 1.68 Å, 2 Mn at 2.07–2.13 Å, 1 Li at 2.23 Å
Volume 85.6 Å³ per formula unit, formation energy -2.662 eV/atom

### Li2Mn2Si2O9
Space group Pbcn (No. 60), 60 atoms in the conventional cell
Cell: a = 8.323 Å, b = 4.933 Å, c = 13.495 Å
Li ×8 at 0.4648 0.6502 0.6581; neighbours 6 O at 2.02–2.22 Å
Mn ×8 at 0.8432 0.6509 0.6712; neighbours 6 O at 1.81–2.04 Å
Si ×8 at 0.3419 0.1886 0.5347; neighbours 4 O at 1.59–1.64 Å
O ×8 at 0.1947 0.3813 0.5724; neighbours 2 Si at 1.63 Å, 1 Li at 2.10 Å
O ×8 at 0.5030 0.3021 0.5823; neighbours 1 Si at 1.59 Å, 1 Mn at 1.91 Å, 1 Li at 2.02 Å
O ×8 at 0.8352 0.3168 0.5870; neighbours 1 Si at 1.64 Å, 2 Mn at 2.00–2.04 Å, 1 Li at 2.09 Å
O ×8 at 0.6755 0.4714 0.7358; neighbours 2 Mn at 1.81–1.87 Å, 2 Li at 2.05–2.22 Å
O ×4 at 0.5000 0.9969 0.7500; neighbours 2 Mn at 1.85 Å, 2 Li at 2.13 Å
Volume 138.5 Å³ per formula unit, formation energy -2.476 eV/atom

### Li3MnSi6O15
Space group P2_1/c (No. 14), 100 atoms in the conventional cell
Cell: a = 11.095 Å, b = 9.749 Å, c = 14.414 Å, β = 130.46 °
Li ×4 at 0.5236 0.0040 0.2690; neighbours 4 O at 1.89–2.15 Å
Li ×4 at 0.0063 0.3049 0.4500; neighbours 4 O at 1.83–2.17 Å
Li ×4 at 0.6602 0.7732 0.6052; neighbours 4 O at 1.97–2.17 Å
Mn ×4 at 0.3231 0.2420 0.1594; neighbours 6 O at 1.89–2.15 Å
Si ×4 at 0.6214 0.1840 0.4695; neighbours 4 O at 1.58–1.64 Å
Si ×4 at 0.3542 0.8018 0.3048; neighbours 4 O at 1.58–1.64 Å
Si ×4 at 0.7694 0.9941 0.2385; neighbours 4 O at 1.57–1.65 Å
Si ×4 at 0.2610 0.9959 0.9834; neighbours 4 O at 1.59–1.65 Å
Si ×4 at 0.1312 0.4488 0.9071; neighbours 4 O at 1.57–1.66 Å
Si ×4 at 0.8891 0.9570 0.8163; neighbours 4 O at 1.58–1.63 Å
O ×4 at 0.7485 0.0698 0.5025; neighbours 2 Si at 1.61 Å
O ×4 at 0.2023 0.9000 0.2040; neighbours 2 Si at 1.63 Å, 1 Li at 2.12 Å
O ×4 at 0.2741 0.6524 0.2650; neighbours 2 Si at 1.61 Å
O ×4 at 0.6996 0.3343 0.4958; neighbours 2 Si at 1.61 Å
O ×4 at 0.4587 0.1560 0.3372; neighbours 1 Si at 1.58 Å, 2 Li at 2.08–2.15 Å, 1 Mn at 2.13 Å
O ×4 at 0.4912 0.8258 0.3008; neighbours 1 Si at 1.58 Å, 1 Li at 1.89 Å, 1 Mn at 1.93 Å
O ×4 at 0.6383 0.5783 0.3918; neighbours 1 Si at 1.59 Å, 1 Mn at 1.92 Å, 1 Li at 1.93 Å
O ×4 at 0.3107 0.4067 0.2226; neighbours 1 Si at 1.57 Å, 1 Mn at 1.89 Å, 1 Li at 2.00 Å
O ×4 at 0.1538 0.1878 0.4744; neighbours 1 Si at 1.57 Å, 1 Li at 1.83 Å, 1 Mn at 2.15 Å
O ×4 at 0.8668 0.8380 0.8786; neighbours 1 Si at 1.58 Å, 1 Li at 1.92 Å, 1 Mn at 1.96 Å
O ×4 at 0.9586 0.5182 0.8266; neighbours 2 Si at 1.60 Å
O ×4 at 0.0714 0.0111 0.9074; neighbours 2 Si at 1.63 Å, 1 Li at 2.17 Å
O ×4 at 0.7033 0.9416 0.1034; neighbours 2 Si at 1.65 Å, 1 Li at 2.15 Å
O ×4 at 0.1672 0.4095 0.8150; neighbours 2 Si at 1.63–1.66 Å, 1 Li at 1.97 Å
O ×4 at 0.5761 0.1692 0.5572; neighbours 2 Si at 1.62–1.64 Å, 1 Li at 2.17 Å
Volume 296.5 Å³ per formula unit, formation energy -2.924 eV/atom

### Li2Mn2Si3O9
Space group P3_2 (No. 145), 96 atoms in the conventional cell
Cell: a = 10.032 Å, c = 12.204 Å
Li ×3 at 0.1531 0.0224 0.1694; neighbours 5 O at 1.97–2.48 Å
Li ×3 at 0.2239 0.7712 0.0149; neighbours 5 O at 1.86–2.44 Å
Li ×3 at 0.1654 0.9864 0.6585; neighbours 4 O at 2.07–2.25 Å
Li ×3 at 0.2961 0.2667 0.7776; neighbours 4 O at 1.86–2.16 Å
Mn ×3 at 0.3266 0.8437 0.4851; neighbours 6 O at 2.03–2.45 Å
Mn ×3 at 0.3550 0.3518 0.2618; neighbours 5 O at 2.10–2.33 Å
Mn ×3 at 0.3590 0.3448 0.0026; neighbours 6 O at 2.10–2.24 Å
Mn ×3 at 0.4916 0.1733 0.8494; neighbours 5 O at 2.07–2.21 Å
Si ×3 at 0.1434 0.9572 0.9191; neighbours 4 O at 1.58–1.65 Å
Si ×3 at 0.2859 0.7982 0.7650; neighbours 4 O at 1.61–1.64 Å
Si ×3 at 0.1673 0.4921 0.8851; neighbours 4 O at 1.58–1.65 Å
Si ×3 at 0.1793 0.0333 0.4263; neighbours 4 O at 1.59–1.65 Å
Si ×3 at 0.6419 0.5032 0.4585; neighbours 4 O at 1.61–1.65 Å
Si ×3 at 0.4703 0.1945 0.5779; neighbours 4 O at 1.60–1.66 Å
O ×3 at 0.0977 0.8495 0.4225; neighbours 1 Si at 1.60 Å, 2 Mn at 2.10–2.45 Å, 1 Li at 2.48 Å
O ×3 at 0.0949 0.8895 0.0388; neighbours 1 Si at 1.58 Å, 3 Li at 1.86–2.17 Å
O ×3 at 0.2158 0.8586 0.8616; neighbours 2 Si at 1.64 Å, 1 Li at 2.09 Å
O ×3 at 0.1489 0.6957 0.2048; neighbours 1 Si at 1.61 Å, 2 Mn at 2.15–2.27 Å, 2 Li at 2.16–2.44 Å
O ×3 at 0.1236 0.5915 0.4567; neighbours 1 Si at 1.62 Å, 3 Mn at 2.24–2.35 Å
O ×3 at 0.0033 0.3433 0.8471; neighbours 2 Si at 1.64 Å, 1 Li at 2.02 Å
O ×3 at 0.2312 0.8200 0.6452; neighbours 1 Si at 1.61 Å, 1 Li at 2.08 Å, 2 Mn at 2.14–2.20 Å
O ×3 at 0.1574 0.5628 0.9983; neighbours 1 Si at 1.58 Å, 1 Li at 1.86 Å, 1 Mn at 2.03 Å
O ×3 at 0.2010 0.6122 0.7826; neighbours 2 Si at 1.63–1.65 Å, 1 Li at 2.15 Å
O ×3 at 0.0792 0.0671 0.5175; neighbours 2 Si at 1.64 Å, 2 Li at 2.17–2.25 Å
O ×3 at 0.1956 0.1308 0.3190; neighbours 1 Si at 1.59 Å, 2 Li at 2.06–2.11 Å, 1 Mn at 2.10 Å
O ×3 at 0.2659 0.1359 0.9052; neighbours 1 Si at 1.60 Å, 1 Li at 1.96 Å, 2 Mn at 2.17–2.21 Å
O ×3 at 0.3433 0.0780 0.4863; neighbours 2 Si at 1.65 Å, 1 Mn at 2.27 Å
O ×3 at 0.5717 0.4753 0.3363; neighbours 1 Si at 1.61 Å, 2 Mn at 2.10–2.11 Å
O ×3 at 0.3872 0.1590 0.6954; neighbours 1 Si at 1.61 Å, 2 Li at 2.00–2.07 Å, 1 Mn at 2.12 Å
O ×3 at 0.5216 0.3672 0.5385; neighbours 2 Si at 1.61 Å
O ×3 at 0.4764 0.2895 0.1352; neighbours 1 Si at 1.63 Å, 3 Mn at 2.21–2.24 Å
O ×3 at 0.5510 0.3920 0.9015; neighbours 1 Si at 1.60 Å, 2 Mn at 2.07–2.13 Å
Volume 177.3 Å³ per formula unit, formation energy -2.772 eV/atom

### Li4MnSi2O7
Space group C2 (No. 5), 28 atoms in the conventional cell
Cell: a = 9.326 Å, b = 4.517 Å, c = 6.821 Å, β = 102.12 °
Li ×4 at 0.6499 0.5188 0.9412; neighbours 4 O at 1.91–2.15 Å
Li ×4 at 0.7115 0.0047 0.6495; neighbours 4 O at 1.89–2.03 Å
Mn ×2 at 0.0000 0.9977 0.5000; neighbours 4 O at 2.04 Å
Si ×4 at 0.5772 0.9909 0.2093; neighbours 4 O at 1.60–1.70 Å
O ×2 at 0.5000 0.1847 0.0000; neighbours 2 Si at 1.70 Å, 2 Li at 2.15 Å
O ×4 at 0.5525 0.7901 0.7329; neighbours 1 Si at 1.63 Å, 2 Li at 1.95 Å, 1 Mn at 2.04 Å
O ×4 at 0.6385 0.2239 0.3884; neighbours 1 Si at 1.62 Å, 2 Li at 1.95–2.03 Å, 1 Mn at 2.05 Å
O ×4 at 0.7076 0.7940 0.1581; neighbours 1 Si at 1.60 Å, 3 Li at 1.89–1.92 Å
Volume 140.5 Å³ per formula unit, formation energy -2.742 eV/atom

### Li3Mn2Si2O8
Space group P2_1 (No. 4), 30 atoms in the conventional cell
Cell: a = 4.994 Å, b = 10.585 Å, c = 6.232 Å, β = 90.01 °
Li ×2 at 0.5752 0.0875 0.2666; neighbours 4 O at 1.87–2.01 Å
Li ×2 at 0.9186 0.9199 0.7394; neighbours 4 O at 1.86–2.03 Å
Li ×2 at 0.0661 0.4137 0.7591; neighbours 4 O at 1.88–2.07 Å
Mn ×2 at 0.4429 0.8403 0.9802; neighbours 4 O at 1.84–2.00 Å
Mn ×2 at 0.9106 0.6586 0.4782; neighbours 4 O at 1.99–2.10 Å
Si ×2 at 0.0686 0.1665 0.0170; neighbours 4 O at 1.60–1.66 Å
Si ×2 at 0.5943 0.3278 0.5128; neighbours 4 O at 1.60–1.66 Å
O ×2 at 0.0000 0.5863 0.1927; neighbours 1 Si at 1.60 Å, 1 Li at 1.86 Å, 1 Mn at 1.99 Å
O ×2 at 0.9621 0.0927 0.2291; neighbours 1 Si at 1.62 Å, 2 Li at 1.90–1.95 Å, 1 Mn at 2.05 Å
O ×2 at 0.3960 0.1845 0.0391; neighbours 1 Si at 1.65 Å, 1 Mn at 1.84 Å, 1 Li at 1.97 Å
O ×2 at 0.0462 0.8132 0.9909; neighbours 1 Si at 1.66 Å, 2 Li at 1.97–2.03 Å, 1 Mn at 2.00 Å
O ×2 at 0.5214 0.8969 0.7069; neighbours 1 Si at 1.66 Å, 1 Mn at 1.85 Å, 1 Li at 2.01 Å
O ×2 at 0.4779 0.3994 0.7313; neighbours 1 Si at 1.66 Å, 1 Mn at 1.94 Å, 2 Li at 2.01–2.07 Å
O ×2 at 0.4924 0.1844 0.5082; neighbours 1 Si at 1.60 Å, 1 Li at 1.87 Å, 1 Mn at 2.03 Å
O ×2 at 0.9186 0.3398 0.5109; neighbours 1 Si at 1.62 Å, 2 Li at 1.88–1.95 Å, 1 Mn at 2.10 Å
Volume 164.7 Å³ per formula unit, formation energy -2.569 eV/atom

### Li2Mn2Si3O9
Space group Pnma (No. 62), 64 atoms in the conventional cell
Cell: a = 12.148 Å, b = 9.582 Å, c = 6.243 Å
Li ×8 at 0.4172 0.0583 0.1439; neighbours 4 O at 1.95–2.09 Å
Mn ×8 at 0.3387 0.0009 0.7002; neighbours 5 O at 2.05–2.69 Å
Si ×4 at 0.4658 0.2500 0.5200; neighbours 4 O at 1.60–1.66 Å
Si ×4 at 0.4213 0.7500 0.0458; neighbours 4 O at 1.59–1.65 Å
Si ×4 at 0.2821 0.7500 0.4360; neighbours 4 O at 1.61–1.63 Å
O ×4 at 0.4746 0.2500 0.7836; neighbours 2 Si at 1.65 Å
O ×8 at 0.4306 0.6046 0.9230; neighbours 1 Si at 1.59 Å, 2 Li at 1.95–2.09 Å, 1 Mn at 2.05 Å
O ×8 at 0.4067 0.1082 0.4478; neighbours 1 Si at 1.60 Å, 1 Li at 1.96 Å, 1 Mn at 2.05 Å
O ×4 at 0.4027 0.7500 0.5502; neighbours 2 Si at 1.63–1.66 Å, 2 Mn at 2.69 Å
O ×8 at 0.2776 0.3947 0.9983; neighbours 1 Si at 1.61 Å, 1 Li at 1.98 Å, 2 Mn at 2.15–2.24 Å
O ×4 at 0.3037 0.7500 0.1783; neighbours 2 Si at 1.63–1.65 Å
Volume 181.7 Å³ per formula unit, formation energy -2.741 eV/atom

### Li3Mn2Si2O8
Space group Pc (No. 7), 30 atoms in the conventional cell
Cell: a = 6.515 Å, b = 4.889 Å, c = 10.630 Å, β = 93.04 °
Li ×2 at 0.1382 0.9621 0.9046; neighbours 4 O at 1.82–2.03 Å
Li ×2 at 0.3810 0.9552 0.6712; neighbours 4 O at 1.92–2.20 Å
Li ×2 at 0.6244 0.4465 0.5938; neighbours 4 O at 1.94–2.13 Å
Mn ×2 at 0.6546 0.9663 0.9105; neighbours 4 O at 1.98–2.07 Å
Mn ×2 at 0.1171 0.4540 0.5808; neighbours 4 O at 1.83–1.97 Å
Si ×2 at 0.3876 0.4481 0.8382; neighbours 4 O at 1.60–1.67 Å
Si ×2 at 0.8780 0.9352 0.6674; neighbours 4 O at 1.59–1.66 Å
O ×2 at 0.5980 0.5498 0.9077; neighbours 1 Si at 1.60 Å, 1 Li at 1.98 Å, 1 Mn at 2.07 Å
O ×2 at 0.2009 0.5704 0.9191; neighbours 1 Si at 1.64 Å, 1 Mn at 1.84 Å, 1 Li at 1.96 Å
O ×2 at 0.3783 0.1163 0.8364; neighbours 1 Si at 1.62 Å, 2 Li at 1.91 Å, 1 Mn at 2.06 Å
O ×2 at 0.9001 0.0210 0.8117; neighbours 1 Si at 1.59 Å, 1 Li at 1.82 Å, 1 Mn at 1.98 Å
O ×2 at 0.3573 0.5568 0.6898; neighbours 1 Si at 1.67 Å, 1 Mn at 1.96 Å, 2 Li at 1.97–2.13 Å
O ×2 at 0.8886 0.6002 0.6482; neighbours 1 Si at 1.65 Å, 1 Mn at 1.83 Å, 1 Li at 1.94 Å
O ×2 at 0.6567 0.0326 0.6037; neighbours 1 Si at 1.63 Å, 2 Li at 2.01–2.04 Å, 1 Mn at 2.05 Å
O ×2 at 0.0727 0.0553 0.5893; neighbours 1 Si at 1.66 Å, 1 Mn at 1.97 Å, 2 Li at 2.03–2.20 Å
Volume 169.0 Å³ per formula unit, formation energy -2.565 eV/atom